# Relaxed crystal structures (computed, machine-learned potential, ±6 kJ/mol per atom)

CuPr3SnS7
Space group P6_3 (No. 173), 24 atoms in the conventional cell
Cell: a = 10.117 Å, c = 5.933 Å
Pr ×6 at 0.6435 0.8668 0.7578
Cu ×2 at 0.0000 0.0000 0.2211
Sn ×2 at 0.3333 0.6667 0.3343
S ×6 at 0.8416 0.7444 0.7358
S ×6 at 0.0883 0.5140 0.5031
S ×2 at 0.3333 0.6667 0.9408
Volume 262.9 Å³ per formula unit, formation energy -2011 kJ/mol

Pu4Sb3
Space group I-43d (No. 220), 28 atoms in the conventional cell
Cell: a = 9.233 Å
Pu ×16 at 0.8260 0.3260 0.1740
Sb ×12 at 0.0000 0.2500 0.8750
Volume 196.8 Å³ per formula unit, formation energy -682 kJ/mol

* * *

# Relaxed crystal structures (±0.05 eV per atom)

### Ce2FeSe2O2
Space group C2/m (No. 12), 14 atoms in the conventional cell
Cell: a = 11.294 Å, b = 3.899 Å, c = 7.084 Å, β = 121.61 °
Ce ×4; neighbours 3 O at 2.32–2.38 Å, 6 Se at 3.07–4.04 Å
Fe ×2; neighbours 2 O at 1.96 Å, 4 Se at 2.79 Å
Se ×4; neighbours 2 Fe at 2.79 Å, 6 Ce at 3.07–4.04 Å
O ×4; neighbours 1 Fe at 1.96 Å, 3 Ce at 2.32–2.38 Å
Volume 132.8 Å³ per formula unit, formation energy -17.77 eV per formula unit

### MgMo3WTe4Se2S2
Space group P1 (No. 1), 13 atoms in the conventional cell
Cell: a = 3.356 Å, b = 3.357 Å, c = 39.545 Å, α = 88.98 °, β = 88.30 °, γ = 60.00 °
Mg ×1; neighbours 1 Se at 2.82 Å, 1 Te at 3.11 Å
Te ×1; neighbours 3 W at 2.70 Å
Te ×1; neighbours 3 Mo at 2.69 Å
Te ×1; neighbours 3 W at 2.69 Å, 1 Mg at 3.11 Å
Te ×1; neighbours 3 Mo at 2.69 Å
Mo ×1; neighbours 6 Se at 2.53 Å
Mo ×1; neighbours 6 S at 2.45 Å
Mo ×1; neighbours 6 Te at 2.69 Å, 6 Mo at 3.36 Å
W ×1; neighbours 6 Te at 2.69 Å, 6 W at 3.36 Å
Se ×1; neighbours 3 Mo at 2.53 Å
Se ×1; neighbours 3 Mo at 2.54 Å, 1 Mg at 2.82 Å
S ×1; neighbours 3 Mo at 2.45 Å
S ×1; neighbours 3 Mo at 2.45 Å
Volume 385.7 Å³ per formula unit, formation energy -5.39 eV per formula unit

### KVH4O7
Space group P1 (No. 1), 26 atoms in the conventional cell
Cell: a = 6.452 Å, b = 7.458 Å, c = 7.615 Å, α = 66.95 °, β = 67.05 °, γ = 84.60 °
K ×1; neighbours 9 O at 2.73–3.25 Å
K ×1; neighbours 8 O at 2.70–3.31 Å
V ×1; neighbours 7 O at 1.60–2.58 Å
V ×1; neighbours 7 O at 1.59–2.57 Å
H ×1; neighbours 1 O at 0.99 Å
H ×1; neighbours 1 O at 1.00 Å
H ×1; neighbours 1 O at 0.98 Å
H ×1; neighbours 1 O at 0.97 Å
H ×1; neighbours 1 O at 0.98 Å
H ×1; neighbours 1 O at 0.98 Å
H ×1; neighbours 1 O at 0.97 Å
H ×1; neighbours 1 O at 0.98 Å
O ×1; neighbours 1 O at 1.46 Å, 2 V at 1.88–2.57 Å, 1 K at 2.75 Å
O ×1; neighbours 1 O at 1.46 Å, 1 V at 1.88 Å, 1 K at 2.77 Å
O ×1; neighbours 1 O at 1.46 Å, 1 V at 1.90 Å, 1 K at 2.73 Å
O ×1; neighbours 1 O at 1.46 Å, 1 V at 1.88 Å, 2 K at 2.99–3.31 Å
O ×1; neighbours 1 O at 1.46 Å, 2 V at 1.93–2.04 Å, 1 K at 2.87 Å
O ×1; neighbours 1 O at 1.46 Å, 1 V at 1.89 Å, 2 K at 2.73–2.79 Å
O ×1; neighbours 1 O at 1.45 Å, 2 V at 1.87–2.58 Å, 2 K at 2.80–2.83 Å
O ×1; neighbours 1 O at 1.45 Å, 1 V at 1.89 Å, 1 K at 3.01 Å
O ×1; neighbours 1 V at 1.60 Å, 1 K at 3.25 Å
O ×1; neighbours 1 V at 1.59 Å, 1 K at 2.73 Å
O ×1; neighbours 2 H at 0.99 Å, 1 V at 2.00 Å
O ×1; neighbours 2 H at 0.97 Å, 1 K at 2.70 Å
O ×1; neighbours 2 H at 0.98 Å, 1 K at 2.78 Å
O ×1; neighbours 2 H at 0.97 Å, 2 K at 2.71–2.73 Å
Volume 154.9 Å³ per formula unit, formation energy -17.81 eV per formula unit

### Li2VF5
Space group P2_1/c (No. 14), 32 atoms in the conventional cell
Cell: a = 6.215 Å, b = 5.989 Å, c = 10.973 Å, β = 119.01 °
Li ×4; neighbours 4 F at 1.84–2.01 Å
Li ×4; neighbours 5 F at 1.81–2.15 Å
V ×4; neighbours 6 F at 1.83–2.02 Å
F ×4; neighbours 1 Li at 1.81 Å, 1 V at 1.83 Å
F ×4; neighbours 2 Li at 1.84–1.92 Å, 1 V at 1.95 Å
F ×4; neighbours 1 Li at 1.97 Å, 2 V at 2.02 Å
F ×4; neighbours 1 V at 1.89 Å, 2 Li at 1.90 Å
F ×4; neighbours 1 V at 1.94 Å, 3 Li at 1.94–2.15 Å
Volume 89.3 Å³ per formula unit, formation energy -25.25 eV per formula unit

### H6PNO4
Space group P2_12_12_1 (No. 19), 48 atoms in the conventional cell
Cell: a = 6.985 Å, b = 7.860 Å, c = 8.542 Å
P ×4; neighbours 4 O at 1.49–1.60 Å
H ×4; neighbours 1 O at 1.01 Å
H ×4; neighbours 1 N at 1.04 Å
H ×4; neighbours 1 N at 1.02 Å
H ×4; neighbours 1 O at 0.98 Å
H ×4; neighbours 1 N at 1.04 Å
H ×4; neighbours 1 N at 1.02 Å
N ×4; neighbours 4 H at 1.02–1.04 Å
O ×4; neighbours 1 H at 0.98 Å, 1 P at 1.60 Å
O ×4; neighbours 1 H at 1.01 Å, 1 P at 1.59 Å
O ×4; neighbours 1 P at 1.49 Å
O ×4; neighbours 1 P at 1.49 Å
Volume 117.2 Å³ per formula unit, formation energy -15.53 eV per formula unit

### Mg2LaDy
Space group Fm-3m (No. 225), 16 atoms in the conventional cell
Cell: a = 7.719 Å
La ×4; neighbours 8 Mg at 3.34 Å, 6 Dy at 3.86 Å
Dy ×4; neighbours 8 Mg at 3.34 Å, 6 La at 3.86 Å
Mg ×8; neighbours 4 La at 3.34 Å, 4 Dy at 3.34 Å
Volume 115.0 Å³ per formula unit, formation energy -0.45 eV per formula unit